## Relaxed crystal structures (computed, ±3 kJ/mol per atom)

Na10Y7NbP12O48
Space group P1 (No. 1), 234 atoms in the conventional cell
Cell: a = 9.080 Å, b = 15.719 Å, c = 22.667 Å, α = 89.50 °, β = 89.83 °, γ = 89.81 °
Na: neighbours 5 to 8 O at 2.20–3.03 Å
Y: neighbours 6 to 7 O at 2.14–2.90 Å
Nb: neighbours 6 O at 1.93–2.00 Å
P: neighbours 4 O at 1.51–1.59 Å
O: neighbours 1 P at 1.51–1.59 Å, 0 to 1 Nb at 1.93–2.00 Å, 0 to 2 Y at 2.14–2.90 Å, 0 to 3 Na at 2.20–3.03 Å
Volume 1078.3 Å³ per formula unit, formation energy -22554 kJ/mol

---

BaAl2Te4
Space group I422 (No. 97), 14 atoms in the conventional cell
Cell: a = 8.473 Å, c = 6.667 Å
Ba ×2 at 0.5000 0.5000 0.0000
Al ×4 at 0.0000 0.5000 0.5000
Te ×8 at 0.8316 0.6684 0.2500
Volume 239.3 Å³ per formula unit, formation energy -732 kJ/mol

---

K2HfF6
Space group P-62m (No. 189), 9 atoms in the conventional cell
Cell: a = 6.381 Å, c = 3.427 Å
K ×2 at 0.6667 0.3333 0.5000
Hf ×1 at 0.0000 0.0000 0.0000
F ×3 at 0.0000 0.2177 0.5000
F ×3 at 0.6760 0.0000 0.0000
Volume 120.8 Å³ per formula unit, formation energy -3161 kJ/mol
Same arrangement of atoms: K2CeF6

---

MnNb2S4
Space group P-3m1 (No. 164), 7 atoms in the conventional cell
Cell: a = 3.584 Å, c = 12.850 Å
Mn ×1 at 0.0000 0.0000 0.0000
Nb ×2 at 0.3333 0.6667 0.2919
S ×2 at 0.3333 0.6667 0.1101
S ×2 at 0.3333 0.6667 0.6151
Volume 143.0 Å³ per formula unit, formation energy -500 kJ/mol
Same arrangement of atoms: CuNb2S4

---

SiO2
Space group Cc (No. 9), 288 atoms in the conventional cell
Cell: a = 15.655 Å, b = 15.704 Å, c = 17.208 Å, β = 92.19 °
Si: neighbours 4 to 5 O at 1.57–2.07 Å, 0 to 1 Si at 2.61 Å
O: neighbours 2 to 3 Si at 1.57–2.07 Å
Volume 44.0 Å³ per formula unit, formation energy -857 kJ/mol

---

C2SbO5
Space group Pmn2_1 (No. 31), 32 atoms in the conventional cell
Cell: a = 11.698 Å, b = 6.427 Å, c = 5.838 Å
Sb ×2 at 0.5000 0.2504 0.6593
Sb ×2 at 0.0000 0.2498 0.4148
C ×4 at 0.2807 0.7498 0.0995
C ×4 at 0.2633 0.7482 0.8364
O ×2 at 0.5000 0.4563 0.9006
O ×2 at 0.0000 0.9560 0.4000
O ×4 at 0.3849 0.7509 0.1711
O ×4 at 0.1680 0.7460 0.7595
O ×4 at 0.8014 0.7503 0.2300
O ×4 at 0.6416 0.7495 0.7160
Volume 109.7 Å³ per formula unit, formation energy -937 kJ/mol


## Relaxed crystal structures (±0.03 eV per atom)

Li17Cr6Si12O42
Space group P3 (No. 143), 77 atoms in the conventional cell
Cell: a = 8.424 Å, c = 12.873 Å
Li ×1 at 0.0000 0.0000 0.0535
Li ×1 at 0.0000 0.0000 0.5607
Li ×3 at 0.6681 0.6962 0.0999
Li ×3 at 0.6677 0.6902 0.4336
Li ×3 at 0.6940 0.0286 0.5990
Li ×3 at 0.6947 0.0215 0.9330
Li ×1 at 0.6667 0.3333 0.2899
Li ×1 at 0.3333 0.6667 0.2728
Li ×1 at 0.3333 0.6667 0.7560
Cr ×1 at 0.0000 0.0000 0.2698
Cr ×1 at 0.0000 0.0000 0.7716
Cr ×1 at 0.6667 0.3333 0.9851
Cr ×1 at 0.6667 0.3333 0.5424
Cr ×1 at 0.3333 0.6667 0.0431
Cr ×1 at 0.3333 0.6667 0.4898
Si ×3 at 0.6458 0.6717 0.6519
Si ×3 at 0.6475 0.6724 0.8798
Si ×3 at 0.6736 0.0226 0.3775
Si ×3 at 0.6711 0.0309 0.1522
O ×3 at 0.9325 0.1338 0.6592
O ×3 at 0.9271 0.1328 0.8726
O ×3 at 0.8001 0.9400 0.1535
O ×3 at 0.7922 0.9208 0.3673
O ×3 at 0.5591 0.6791 0.7668
O ×3 at 0.5679 0.7590 0.9635
O ×3 at 0.5671 0.7636 0.5705
O ×3 at 0.8855 0.4223 0.6259
O ×3 at 0.8810 0.4215 0.9069
O ×3 at 0.7565 0.1989 0.0685
O ×3 at 0.7594 0.1886 0.4607
O ×3 at 0.4224 0.5415 0.1359
O ×3 at 0.4189 0.5410 0.3945
O ×3 at 0.6903 0.1287 0.2658
Volume 791.2 Å³ per formula unit, formation energy -209.65 eV per formula unit

Mg2TeSe
Space group R3m (No. 160), 12 atoms in the conventional cell
Cell: a = 4.350 Å, c = 21.374 Å
Mg ×3 at 0.0000 0.0000 0.0060
Mg ×3 at 0.3333 0.6667 0.1603
Te ×3 at 0.6667 0.3333 0.2098
Se ×3 at 0.3333 0.6667 0.0406
Volume 116.8 Å³ per formula unit, formation energy -5.06 eV per formula unit
Same arrangement of atoms: ZnFeS2, InGaSb2, AlGaAs2, InGaAs2

LiWP4O12
Space group P2_1 (No. 4), 36 atoms in the conventional cell
Cell: a = 5.280 Å, b = 13.411 Å, c = 7.201 Å, β = 98.39 °
Li ×2 at 0.3193 0.0449 0.3694
P ×2 at 0.9865 0.0818 0.9947
P ×2 at 0.0337 0.3672 0.1326
P ×2 at 0.8452 0.6877 0.3209
P ×2 at 0.8098 0.3334 0.4783
W ×2 at 0.5231 0.2187 0.0943
O ×2 at 0.0133 0.2919 0.6449
O ×2 at 0.9600 0.1299 0.7948
O ×2 at 0.0011 0.8816 0.6560
O ×2 at 0.8333 0.6350 0.4968
O ×2 at 0.9442 0.4699 0.0392
O ×2 at 0.7843 0.6200 0.8766
O ×2 at 0.8479 0.2927 0.0399
O ×2 at 0.7367 0.0870 0.0666
O ×2 at 0.6923 0.8503 0.8843
O ×2 at 0.6709 0.2472 0.3784
O ×2 at 0.6030 0.7057 0.1911
O ×2 at 0.6686 0.4145 0.5532
Volume 252.2 Å³ per formula unit, formation energy -40.80 eV per formula unit

MgFe12O12F12
Space group Pm (No. 6), 37 atoms in the conventional cell
Cell: a = 9.475 Å, b = 3.044 Å, c = 14.105 Å, β = 91.50 °
Mg ×1 at 0.3292 0.5000 0.7885
Fe ×1 at 0.9734 0.5000 0.0065
Fe ×1 at 0.0242 0.5000 0.3246
Fe ×1 at 0.9991 0.5000 0.6610
Fe ×1 at 0.2380 0.0000 0.1717
Fe ×1 at 0.2497 0.0000 0.4810
Fe ×1 at 0.2392 0.0000 0.9818
Fe ×1 at 0.4977 0.5000 0.3444
Fe ×1 at 0.5347 0.5000 0.9945
Fe ×1 at 0.5493 0.5000 0.6355
Fe ×1 at 0.7437 0.0000 0.1573
Fe ×1 at 0.7478 0.0000 0.4771
Fe ×1 at 0.7192 0.0000 0.8212
O ×1 at 0.0931 0.0000 0.2608
O ×1 at 0.0600 0.0000 0.9362
O ×1 at 0.1748 0.5000 0.0801
O ×1 at 0.1580 0.5000 0.4294
O ×1 at 0.3423 0.5000 0.9238
O ×1 at 0.4098 0.0000 0.4010
O ×1 at 0.5983 0.0000 0.9277
O ×1 at 0.6216 0.0000 0.5826
O ×1 at 0.6503 0.5000 0.1039
O ×1 at 0.6673 0.5000 0.4194
O ×1 at 0.6286 0.5000 0.7585
O ×1 at 0.8930 0.0000 0.0727
F ×1 at 0.1145 0.0000 0.5926
F ×1 at 0.1407 0.5000 0.7602
F ×1 at 0.3543 0.5000 0.2350
F ×1 at 0.3605 0.5000 0.5680
F ×1 at 0.4140 0.0000 0.0730
F ×1 at 0.3964 0.0000 0.7246
F ×1 at 0.5923 0.0000 0.2646
F ×1 at 0.8403 0.5000 0.2410
F ×1 at 0.8288 0.5000 0.8886
F ×1 at 0.8617 0.5000 0.5507
F ×1 at 0.9148 0.0000 0.3948
F ×1 at 0.8783 0.0000 0.7252
Volume 406.7 Å³ per formula unit, formation energy -78.34 eV per formula unit